Relaxed crystal structures (calculated, ±0.03 eV per atom)

### Sm3BS3O3
Space group P-1 (No. 2), 20 atoms in the conventional cell
Cell: a = 3.999 Å, b = 7.616 Å, c = 11.186 Å, α = 91.23 °, β = 91.19 °, γ = 90.56 °
Sm ×2 at 0.7625 0.1397 0.6470; neighbours 1 O at 2.41 Å, 6 S at 2.78–2.86 Å
Sm ×2 at 0.7264 0.2391 0.0064; neighbours 5 O at 2.29–2.98 Å, 3 S at 2.78–2.90 Å
Sm ×2 at 0.7304 0.6301 0.6761; neighbours 3 O at 2.47–2.56 Å, 6 S at 2.86–3.10 Å
B ×2 at 0.1095 0.4402 0.8511; neighbours 3 O at 1.37 Å
S ×2 at 0.2620 0.3738 0.5819; neighbours 5 Sm at 2.78–3.09 Å
S ×2 at 0.7547 0.9397 0.8602; neighbours 5 Sm at 2.78–3.10 Å
S ×2 at 0.7536 0.1156 0.3945; neighbours 5 Sm at 2.80–2.95 Å
O ×2 at 0.2349 0.3729 0.9554; neighbours 1 B at 1.37 Å, 3 Sm at 2.29–2.98 Å
O ×2 at 0.7772 0.4016 0.1901; neighbours 1 B at 1.38 Å, 3 Sm at 2.38–2.56 Å
O ×2 at 0.8225 0.3637 0.8020; neighbours 1 B at 1.38 Å, 3 Sm at 2.41–2.53 Å
Volume 170.3 Å³ per formula unit, formation energy -28.96 eV per formula unit

### Sr2GaBi2O7
Space group Ima2 (No. 46), 48 atoms in the conventional cell
Cell: a = 21.325 Å, b = 6.168 Å, c = 5.917 Å
Sr ×8 at 0.8467 0.9674 0.9978; neighbours 8 O at 2.53–3.11 Å
Ga ×4 at 0.7500 0.4084 0.9586; neighbours 4 O at 1.83–1.91 Å
Bi ×8 at 0.5756 0.4933 0.0014; neighbours 5 O at 2.16–2.24 Å
O ×8 at 0.9207 0.7456 0.7482; neighbours 2 Bi at 2.16 Å, 2 Sr at 2.53–2.56 Å
O ×4 at 0.7500 0.3398 0.6436; neighbours 2 Ga at 1.88–1.91 Å, 2 Sr at 2.53 Å
O ×8 at 0.6785 0.9349 0.5145; neighbours 1 Ga at 1.83 Å, 1 Bi at 2.24 Å, 3 Sr at 2.54–3.11 Å
O ×8 at 0.6003 0.2490 0.2529; neighbours 2 Bi at 2.16–2.18 Å, 2 Sr at 2.54–2.56 Å
Volume 194.5 Å³ per formula unit, formation energy -23.91 eV per formula unit

### Fe4O3F5
Space group Cmcm (No. 63), 48 atoms in the conventional cell
Cell: a = 6.846 Å, b = 6.371 Å, c = 12.134 Å
Fe ×4 at 0.0000 0.5000 0.5000; neighbours 2 O at 1.89 Å, 4 F at 2.01 Å
Fe ×4 at 0.5000 0.9719 0.7500; neighbours 1 O at 1.90 Å, 5 F at 2.00–2.09 Å
Fe ×8 at 0.5000 0.5112 0.6184; neighbours 3 O at 1.90–1.96 Å, 3 F at 2.05–2.15 Å
O ×8 at 0.5000 0.2969 0.5024; neighbours 3 Fe at 1.89–1.96 Å
O ×4 at 0.5000 0.3264 0.2500; neighbours 3 Fe at 1.90 Å
F ×16 at 0.7992 0.4946 0.6212; neighbours 3 Fe at 2.01–2.09 Å
F ×4 at 0.5000 0.2851 0.7500; neighbours 3 Fe at 2.00–2.15 Å
Volume 132.3 Å³ per formula unit, formation energy -25.85 eV per formula unit

### InNb3P6O24
Space group P3 (No. 143), 102 atoms in the conventional cell
Cell: a = 8.616 Å, c = 22.466 Å
Nb ×1 at 0.6667 0.3333 0.8579; neighbours 6 O at 1.93–1.96 Å
Nb ×1 at 0.6667 0.3333 0.6412; neighbours 6 O at 1.91–2.01 Å
Nb ×1 at 0.6667 0.3333 0.1495; neighbours 6 O at 1.91–2.03 Å
Nb ×1 at 0.3333 0.6667 0.9759; neighbours 6 O at 1.94–1.98 Å
Nb ×1 at 0.3333 0.6667 0.4753; neighbours 6 O at 1.90–2.01 Å
Nb ×1 at 0.0000 0.0000 0.0210; neighbours 6 O at 1.89–2.01 Å
Nb ×1 at 0.0000 0.0000 0.5253; neighbours 6 O at 1.92–1.95 Å
Nb ×1 at 0.0000 0.0000 0.3110; neighbours 6 O at 1.91–2.01 Å
Nb ×1 at 0.0000 0.0000 0.8030; neighbours 6 O at 1.90–2.01 Å
In ×1 at 0.6667 0.3333 0.3587; neighbours 6 O at 2.10 Å
In ×1 at 0.3333 0.6667 0.6918; neighbours 6 O at 2.10 Å
In ×1 at 0.3333 0.6667 0.1903; neighbours 6 O at 2.05–2.12 Å
P ×3 at 0.9540 0.3338 0.2538; neighbours 4 O at 1.48–1.59 Å
P ×3 at 0.9442 0.6121 0.7496; neighbours 4 O at 1.48–1.56 Å
P ×3 at 0.6188 0.6725 0.5856; neighbours 4 O at 1.49–1.57 Å
P ×3 at 0.6134 0.9538 0.0811; neighbours 4 O at 1.47–1.57 Å
P ×3 at 0.2801 0.9947 0.9130; neighbours 4 O at 1.51–1.53 Å
P ×3 at 0.2761 0.2815 0.4178; neighbours 4 O at 1.48–1.55 Å
O ×3 at 0.8878 0.3983 0.3038; neighbours 1 P at 1.49 Å, 1 In at 2.10 Å
O ×3 at 0.8431 0.5181 0.8072; neighbours 1 P at 1.54 Å, 1 Nb at 1.93 Å
O ×3 at 0.4641 0.2812 0.6968; neighbours 1 P at 1.52 Å, 1 Nb at 2.01 Å
O ×3 at 0.4692 0.1660 0.1965; neighbours 1 P at 1.59 Å, 1 Nb at 1.91 Å
O ×3 at 0.5585 0.7316 0.6388; neighbours 1 P at 1.49 Å, 1 In at 2.10 Å
O ×3 at 0.5479 0.8295 0.1320; neighbours 1 P at 1.47 Å, 1 In at 2.12 Å
O ×3 at 0.1287 0.6214 0.0248; neighbours 1 P at 1.56 Å, 1 Nb at 1.94 Å
O ×3 at 0.1392 0.4918 0.5297; neighbours 1 P at 1.53 Å, 1 Nb at 2.01 Å
O ×3 at 0.1987 0.0361 0.9660; neighbours 1 P at 1.51 Å, 1 Nb at 2.01 Å
O ×3 at 0.1776 0.1854 0.4754; neighbours 1 P at 1.54 Å, 1 Nb at 1.92 Å
O ×3 at 0.7927 0.9360 0.3663; neighbours 1 P at 1.52 Å, 1 Nb at 2.01 Å
O ×3 at 0.8036 0.8256 0.8567; neighbours 1 P at 1.52 Å, 1 Nb at 2.01 Å
O ×3 at 0.7326 0.1724 0.4113; neighbours 1 P at 1.48 Å, 1 In at 2.10 Å
O ×3 at 0.6724 0.5255 0.9063; neighbours 1 P at 1.53 Å, 1 Nb at 1.96 Å
O ×3 at 0.6121 0.4899 0.5972; neighbours 1 P at 1.57 Å, 1 Nb at 1.91 Å
O ×3 at 0.6349 0.1368 0.0924; neighbours 1 P at 1.51 Å, 1 Nb at 2.03 Å
O ×3 at 0.3999 0.5095 0.7459; neighbours 1 P at 1.48 Å, 1 In at 2.10 Å
O ×3 at 0.3088 0.8539 0.2398; neighbours 1 P at 1.48 Å, 1 In at 2.05 Å
O ×3 at 0.2824 0.8207 0.9237; neighbours 1 P at 1.53 Å, 1 Nb at 1.98 Å
O ×3 at 0.3210 0.4781 0.4276; neighbours 1 P at 1.55 Å, 1 Nb at 1.90 Å
O ×3 at 0.0191 0.8201 0.0631; neighbours 1 P at 1.57 Å, 1 Nb at 1.89 Å
O ×3 at 0.9913 0.1836 0.5738; neighbours 1 P at 1.53 Å, 1 Nb at 1.95 Å
O ×3 at 0.9285 0.1435 0.2667; neighbours 1 P at 1.57 Å, 1 Nb at 1.91 Å
O ×3 at 0.9855 0.8087 0.7566; neighbours 1 P at 1.56 Å, 1 Nb at 1.90 Å
Volume 481.4 Å³ per formula unit, formation energy -88.09 eV per formula unit

* * *

Relaxed crystal structures (±0.7 kcal/mol per atom)

### KI2O6
Space group P2_1/c (No. 14), 36 atoms in the conventional cell
Cell: a = 10.618 Å, b = 7.149 Å, c = 8.254 Å, β = 111.81 °
K ×4 at 0.7953 0.7418 0.1648
I ×4 at 0.1223 0.7220 0.0673
I ×4 at 0.4986 0.9298 0.2863
O ×4 at 0.0631 0.5609 0.1904
O ×4 at 0.2330 0.8715 0.2332
O ×4 at 0.9622 0.8625 0.9991
O ×4 at 0.6788 0.9621 0.3494
O ×4 at 0.4602 0.1448 0.3786
O ×4 at 0.4317 0.0341 0.0615
Volume 145.4 Å³ per formula unit, formation energy -109 kcal/mol

### Li7Co3FeP6O24
Space group R3 (No. 146), 123 atoms in the conventional cell
Cell: a = 8.232 Å, c = 22.232 Å
Li ×9 at 0.3587 0.3798 0.7113
Li ×3 at 0.6667 0.3333 0.7947
Li ×9 at 0.3130 0.0313 0.9523
Fe ×3 at 0.0000 0.0000 0.8543
Co ×3 at 0.6667 0.3333 0.6794
Co ×3 at 0.3333 0.6667 0.8121
Co ×3 at 0.6667 0.3333 0.9819
P ×9 at 0.9945 0.2943 0.7496
P ×9 at 0.6192 0.9498 0.9159
O ×9 at 0.1103 0.5073 0.7572
O ×9 at 0.0867 0.2465 0.6974
O ×9 at 0.7881 0.2423 0.7338
O ×9 at 0.9776 0.1862 0.8060
O ×9 at 0.5607 0.0942 0.9289
O ×9 at 0.5400 0.8466 0.8580
O ×9 at 0.8336 0.0402 0.9147
O ×9 at 0.5628 0.8069 0.9702
Volume 434.9 Å³ per formula unit, formation energy -2195 kcal/mol
Same arrangement of atoms: Li7Ni3FeP6O24

### Tl5Ba6Ca6Cu9O29
Space group Pmm2 (No. 25), 55 atoms in the conventional cell
Cell: a = 3.822 Å, b = 51.859 Å, c = 3.828 Å
Ba ×2 at 0.0000 0.2492 0.5007
Ba ×2 at 0.0000 0.9496 0.5019
Ba ×2 at 0.5000 0.4025 0.0000
Ca ×2 at 0.5000 0.5306 0.0000
Ca ×2 at 0.0000 0.1818 0.5014
Ca ×2 at 0.0000 0.1195 0.5027
Tl ×2 at 0.0000 0.6524 0.5008
Tl ×2 at 0.5000 0.6956 0.0009
Tl ×1 at 0.5000 0.0000 0.0702
Cu ×2 at 0.5000 0.7882 0.0010
Cu ×2 at 0.5000 0.1516 0.0020
Cu ×2 at 0.0000 0.5600 0.5001
Cu ×2 at 0.5000 0.9108 0.0023
Cu ×1 at 0.0000 0.5000 0.5000
O ×2 at 0.0000 0.2125 0.0009
O ×2 at 0.5000 0.8477 0.5020
O ×2 at 0.0000 0.3858 0.5000
O ×2 at 0.0000 0.4395 0.0000
O ×2 at 0.0000 0.0923 0.0032
O ×2 at 0.5000 0.2125 0.5009
O ×2 at 0.0000 0.3085 0.5004
O ×2 at 0.5000 0.7337 0.0006
O ×2 at 0.5000 0.0399 0.9872
O ×2 at 0.5000 0.5605 0.5001
O ×2 at 0.5000 0.0921 0.5023
O ×2 at 0.0000 0.8476 0.0019
O ×2 at 0.5000 0.6564 0.9989
O ×1 at 0.5000 0.5000 0.5000
O ×1 at 0.0000 0.5000 0.0000
O ×1 at 0.0000 0.0000 0.4069
Volume 758.8 Å³ per formula unit, formation energy -2348 kcal/mol

### MgFeP2O7
Space group P-1 (No. 2), 22 atoms in the conventional cell
Cell: a = 6.139 Å, b = 6.615 Å, c = 6.937 Å, α = 78.28 °, β = 64.73 °, γ = 79.99 °
Mg ×2 at 0.6970 0.1595 0.8775
Fe ×2 at 0.9076 0.3084 0.1983
P ×2 at 0.7649 0.8217 0.2450
P ×2 at 0.3582 0.3662 0.3039
O ×2 at 0.4058 0.2431 0.5111
O ×2 at 0.9424 0.9655 0.2300
O ×2 at 0.7192 0.4117 0.6616
O ×2 at 0.3867 0.6665 0.8736
O ×2 at 0.4049 0.0745 0.8605
O ×2 at 0.0937 0.3704 0.8532
O ×2 at 0.8176 0.7480 0.7204
Volume 124.1 Å³ per formula unit, formation energy -647 kcal/mol